Crystal structures (computed, machine-learned potential, ±0.05 eV per atom)

### AsS
Space group P2_1/c (No. 14), 32 atoms in the conventional cell
Cell: a = 7.045 Å, b = 9.886 Å, c = 12.755 Å, β = 120.22 °
As ×4 at 0.6961 0.1480 0.5022; neighbours 3 S at 2.25–2.27 Å
As ×4 at 0.1897 0.3570 0.6795; neighbours 2 S at 2.26 Å, 1 As at 2.50 Å
As ×4 at 0.7862 0.3805 0.7480; neighbours 2 S at 2.25–2.27 Å, 1 As at 2.52 Å
As ×4 at 0.8410 0.4910 0.5874; neighbours 1 S at 2.21 Å, 2 As at 2.50 Å
S ×4 at 0.0631 0.1571 0.5837; neighbours 2 As at 2.25 Å
S ×4 at 0.1539 0.3400 0.8460; neighbours 2 As at 2.27 Å
S ×4 at 0.6411 0.1807 0.6592; neighbours 2 As at 2.25 Å
S ×4 at 0.6272 0.3625 0.4291; neighbours 2 As at 2.21–2.27 Å
Volume 48.0 Å³ per formula unit, formation energy -0.30 eV per formula unit

### Rb2AgScCl6
Space group Fm-3m (No. 225), 40 atoms in the conventional cell
Cell: a = 10.279 Å
Rb ×8 at 0.2500 0.7500 0.7500; neighbours 12 Cl at 3.64 Å
Sc ×4 at 0.5000 0.0000 0.0000; neighbours 6 Cl at 2.46 Å
Ag ×4 at 0.0000 0.0000 0.0000; neighbours 6 Cl at 2.68 Å
Cl ×24 at 0.7397 0.0000 0.0000; neighbours 1 Sc at 2.46 Å, 1 Ag at 2.68 Å, 4 Rb at 3.64 Å
Volume 271.5 Å³ per formula unit, formation energy -20.78 eV per formula unit
Same arrangement of atoms: Ba2DySbO6, Rb2HgAlBr6, Eu2DyWO6, Ba2NiWO6

### Sr2PtAg
Space group Fm-3m (No. 225), 16 atoms in the conventional cell
Cell: a = 7.469 Å
Sr ×8 at 0.2500 0.7500 0.7500; neighbours 4 Pt at 3.23 Å, 4 Ag at 3.23 Å, 6 Sr at 3.73 Å
Ag ×4 at 0.5000 0.5000 0.5000; neighbours 8 Sr at 3.23 Å
Pt ×4 at 0.5000 0.0000 0.5000; neighbours 8 Sr at 3.23 Å
Volume 104.2 Å³ per formula unit, formation energy -1.67 eV per formula unit
Same arrangement of atoms: LiCe2Pb, Sr2ZnHg, Nd2HgTl, Tb2HgTl

### KTbSnWO6
Space group F-43m (No. 216), 40 atoms in the conventional cell
Cell: a = 8.278 Å
K ×4 at 0.2500 0.2500 0.2500; neighbours 12 O at 2.93 Å
Tb ×4 at 0.0000 0.0000 0.5000; neighbours 6 O at 2.23 Å
Sn ×4 at 0.7500 0.7500 0.7500; neighbours 12 O at 2.93 Å
W ×4 at 0.0000 0.5000 0.5000; neighbours 6 O at 1.91 Å
O ×24 at 0.0000 0.5000 0.7309; neighbours 1 W at 1.91 Å, 1 Tb at 2.23 Å, 2 K at 2.93 Å, 2 Sn at 2.93 Å
Volume 141.8 Å³ per formula unit, formation energy -23.91 eV per formula unit
Same arrangement of atoms: NaLaDyMnO6, NaBaBiNbO6, BaCaFeWO6, SrInHfNbO6

### FeO2
Space group I4_1/amd (No. 141), 12 atoms in the conventional cell, origin choice 2
Cell: a = 3.779 Å, c = 8.959 Å
Fe ×4 at 0.0000 0.2500 0.8750; neighbours 6 O at 1.86–1.93 Å
O ×8 at 0.0000 0.7500 0.9177; neighbours 3 Fe at 1.86–1.93 Å
Volume 32.0 Å³ per formula unit, formation energy -3.63 eV per formula unit
Same arrangement of atoms: CeSe2, IrO2, TeN2

### TmFe2O4
Space group R-3m (No. 166), 21 atoms in the conventional cell
Cell: a = 3.443 Å, c = 24.922 Å
Tm ×3 at 0.3333 0.6667 0.6667; neighbours 8 O at 2.24–3.19 Å
Fe ×6 at 0.0000 0.0000 0.7868; neighbours 5 O at 1.96–2.12 Å
O ×6 at 0.0000 0.0000 0.8720; neighbours 4 Fe at 2.00–2.12 Å, 1 Tm at 3.19 Å
O ×6 at 0.0000 0.0000 0.7081; neighbours 1 Fe at 1.96 Å, 3 Tm at 2.24 Å
Volume 85.3 Å³ per formula unit, formation energy -16.95 eV per formula unit
Same arrangement of atoms: SmFe2O4, ErFe2O4

### Al2Ga2Bi2O9
Space group Pbam (No. 55), 30 atoms in the conventional cell
Cell: a = 7.842 Å, b = 8.146 Å, c = 5.738 Å
Al ×4 at 0.0000 0.0000 0.2422; neighbours 6 O at 1.86–1.94 Å
Ga ×4 at 0.1534 0.6647 0.0000; neighbours 4 O at 1.80–1.85 Å
Bi ×4 at 0.3305 0.8348 0.5000; neighbours 4 O at 2.11–2.45 Å
O ×4 at 0.3597 0.5732 0.5000; neighbours 2 Al at 1.94 Å, 2 Bi at 2.14–2.45 Å
O ×8 at 0.1313 0.8008 0.2571; neighbours 1 Ga at 1.85 Å, 1 Al at 1.92 Å, 1 Bi at 2.11 Å
O ×4 at 0.3729 0.5909 0.0000; neighbours 1 Ga at 1.82 Å, 2 Al at 1.86 Å
O ×2 at 0.0000 0.5000 0.0000; neighbours 2 Ga at 1.80 Å
Volume 183.3 Å³ per formula unit, formation energy -35.10 eV per formula unit

### Er2S2O
Space group P2_1/c (No. 14), 20 atoms in the conventional cell
Cell: a = 8.159 Å, b = 6.822 Å, c = 6.753 Å, β = 99.61 °
Er ×4 at 0.8616 0.9454 0.7508; neighbours 1 O at 2.22 Å, 6 S at 2.71–2.89 Å
Er ×4 at 0.4242 0.8570 0.6812; neighbours 3 O at 2.22–2.26 Å, 4 S at 2.74–3.09 Å
S ×4 at 0.9237 0.2224 0.4693; neighbours 5 Er at 2.71–2.90 Å
S ×4 at 0.3200 0.1344 0.9255; neighbours 5 Er at 2.74–3.09 Å
O ×4 at 0.6168 0.4127 0.1491; neighbours 4 Er at 2.22–2.26 Å
Volume 92.6 Å³ per formula unit, formation energy -14.83 eV per formula unit